Relaxed crystal structure (calculated, machine-learned potential, ±0.03 eV/atom)

### BaCa2MgSi2O8
Space group P-3 (No. 147), 14 atoms in the conventional cell
Cell: a = 5.402 Å, c = 6.774 Å
Ba ×1 at 0.0000 0.0000 0.5000; neighbours 12 O at 2.77–3.12 Å
Ca ×2 at 0.3333 0.6667 0.8427; neighbours 10 O at 2.26–3.03 Å
Mg ×1 at 0.0000 0.0000 0.0000; neighbours 6 O at 2.06 Å
Si ×2 at 0.3333 0.6667 0.2738; neighbours 4 O at 1.60–1.64 Å
O ×2 at 0.3333 0.6667 0.5096; neighbours 1 Si at 1.60 Å, 1 Ca at 2.26 Å, 3 Ba at 3.12 Å
O ×6 at 0.6461 0.8826 0.1755; neighbours 1 Si at 1.64 Å, 1 Mg at 2.06 Å, 3 Ca at 2.38–3.03 Å, 1 Ba at 2.77 Å
Volume 171.2 Å³ per formula unit, formation energy -3.400 eV/atom